# CuTeSeL in P2_1/c (No. 14): L = Cl, Br and I (computed, from a machine-learned potential, ±0.7 kcal/mol per atom)

CuTeSeCl: a 7.927 Å; b 4.791 Å; c 11.636 Å; β 117.2 °; volume per formula unit 98.3 Å³; L–Cu distance 2.32 Å; formation energy from the elements -39 kcal/mol. CuTeSeBr: a 8.089 Å; b 4.816 Å; c 12.050 Å; β 116.7 °; volume per formula unit 104.8 Å³; L–Cu distance 2.43 Å; formation energy from the elements -29 kcal/mol. CuTeSeI: a 8.332 Å; b 4.829 Å; c 12.828 Å; β 116.8 °; volume per formula unit 115.2 Å³; L–Cu distance 2.60 Å; formation energy from the elements -20 kcal/mol.

# A11Sn10 in I4/mmm (No. 139): A = Nd, Sm, Tb, Dy, Ho, Er and Tm (±5 kJ/mol per atom)

- Nd11Sn10: a 11.811 Å, c 17.395 Å, A–Sn distance 3.02 Å, formation energy −1871 kJ/mol
- Sm11Sn10: a 11.718 Å, c 17.201 Å, A–Sn distance 2.99 Å, formation energy −1849 kJ/mol
- Tb11Sn10: a 11.563 Å, c 16.862 Å, A–Sn distance 2.92 Å, formation energy −1809 kJ/mol
- Dy11Sn10: a 11.527 Å, c 16.768 Å, A–Sn distance 2.91 Å, formation energy −1790 kJ/mol
- Ho11Sn10: a 11.483 Å, c 16.700 Å, A–Sn distance 2.90 Å, formation energy −1771 kJ/mol
- Er11Sn10: a 11.438 Å, c 16.640 Å, A–Sn distance 2.88 Å, formation energy −1743 kJ/mol
- Tm11Sn10: a 11.414 Å, c 16.587 Å, A–Sn distance 2.87 Å, formation energy −1697 kJ/mol

# Dy2AgE in Fm-3m (No. 225): E = Ga, In and Tl (±0.05 eV/atom)

compound,a (Å),volume per formula unit (Å³),E–Dy distance (Å),energy of formation (eV/atom)
Dy2AgGa,7.142,91.1,3.09,-0.495
Dy2AgIn,7.340,98.9,3.18,-0.452
Dy2AgTl,7.360,99.7,3.19,-0.417

# A2AgGa in Fm-3m (No. 225): A = La, Pr, Nd, Pm, Dy and Ho

| compound | a (Å) | volume per formula unit (Å³) | A–Ag distance (Å) | energy of formation (eV/atom) |
| --- | --- | --- | --- | --- |
| La2AgGa | 7.556 | 107.8 | 3.27 | -0.410 |
| Pr2AgGa | 7.391 | 101.0 | 3.20 | -0.444 |
| Nd2AgGa | 7.351 | 99.3 | 3.18 | -0.449 |
| Pm2AgGa | 7.307 | 97.5 | 3.16 | -0.461 |
| Dy2AgGa | 7.142 | 91.1 | 3.09 | -0.495 |
| Ho2AgGa | 7.107 | 89.7 | 3.08 | -0.507 |